Crystal structures (computed, from a machine-learned potential, ±1.2 kcal/mol per atom)

### PbThV2O8
Space group P-1 (No. 2), 24 atoms in the conventional cell
Cell: a = 6.760 Å, b = 6.952 Å, c = 7.265 Å, α = 88.84 °, β = 87.65 °, γ = 76.22 °
Th ×2 at 0.0818 0.7280 0.1430; neighbours 9 O at 2.37–3.19 Å
V ×2 at 0.1178 0.1997 0.3436; neighbours 4 O at 1.68–1.76 Å
V ×2 at 0.6044 0.7008 0.1615; neighbours 4 O at 1.66–1.75 Å
Pb ×2 at 0.6059 0.2121 0.3514; neighbours 9 O at 2.46–3.01 Å
O ×2 at 0.5981 0.2415 0.9845; neighbours 1 V at 1.73 Å, 1 Th at 2.37 Å, 1 Pb at 2.67 Å
O ×2 at 0.0529 0.7712 0.4698; neighbours 1 V at 1.73 Å, 1 Th at 2.39 Å, 1 Pb at 2.72 Å
O ×2 at 0.0174 0.1053 0.1540; neighbours 1 V at 1.76 Å, 2 Th at 2.47–2.56 Å, 1 Pb at 3.01 Å
O ×2 at 0.5016 0.6209 0.3504; neighbours 1 V at 1.66 Å, 2 Pb at 2.48–2.76 Å, 1 Th at 3.19 Å
O ×2 at 0.3342 0.0326 0.3923; neighbours 1 V at 1.68 Å, 2 Pb at 2.46–2.48 Å
O ×2 at 0.8223 0.5227 0.0921; neighbours 1 V at 1.75 Å, 2 Th at 2.42–2.55 Å
O ×2 at 0.1950 0.4077 0.2846; neighbours 1 V at 1.69 Å, 1 Th at 2.40 Å, 1 Pb at 2.84 Å
O ×2 at 0.7316 0.8806 0.2052; neighbours 1 V at 1.72 Å, 1 Th at 2.38 Å, 1 Pb at 2.50 Å
Volume 165.6 Å³ per formula unit, formation energy -744 kcal/mol

---

### Lu2ScV3O9
Space group Pm (No. 6), 60 atoms in the conventional cell
Cell: a = 5.131 Å, b = 22.286 Å, c = 5.551 Å, β = 90.01 °
Lu ×2 at 0.0190 0.3327 0.9254; neighbours 8 O at 2.18–2.61 Å
Lu ×2 at 0.5234 0.1659 0.5726; neighbours 9 O at 2.16–3.15 Å
Lu ×1 at 0.5228 0.5000 0.5719; neighbours 9 O at 2.16–3.14 Å
Lu ×2 at 0.9773 0.1655 0.0740; neighbours 9 O at 2.17–3.15 Å
Lu ×1 at 0.9768 0.5000 0.0747; neighbours 9 O at 2.17–3.15 Å
Sc ×1 at 0.4835 0.0000 0.4284; neighbours 8 O at 2.07–2.59 Å
Sc ×2 at 0.4764 0.3330 0.4269; neighbours 8 O at 2.07–2.68 Å
Sc ×1 at 0.0190 0.0000 0.9281; neighbours 8 O at 2.08–2.61 Å
V ×2 at 0.5006 0.9188 0.9995; neighbours 6 O at 1.96–2.07 Å
V ×2 at 0.5010 0.2500 0.0011; neighbours 6 O at 1.95–2.08 Å
V ×2 at 0.5001 0.5843 0.0009; neighbours 6 O at 1.95–2.08 Å
V ×2 at 0.9995 0.0812 0.5001; neighbours 6 O at 1.96–2.07 Å
V ×2 at 0.9990 0.4155 0.4984; neighbours 6 O at 1.96–2.04 Å
V ×2 at 0.9999 0.7498 0.4981; neighbours 6 O at 1.96–2.04 Å
O ×1 at 0.6418 0.0000 0.0641; neighbours 2 V at 1.98 Å, 2 Sc at 2.08–2.18 Å
O ×2 at 0.6223 0.3329 0.0641; neighbours 2 V at 1.98 Å, 1 Sc at 2.15 Å, 1 Lu at 2.18 Å
O ×1 at 0.8587 0.0000 0.5657; neighbours 2 V at 1.98 Å, 2 Sc at 2.07–2.17 Å
O ×2 at 0.8577 0.3328 0.5473; neighbours 2 V at 2.00 Å, 1 Sc at 2.07 Å, 1 Lu at 2.26 Å
O ×2 at 0.3783 0.1658 0.9507; neighbours 2 V at 2.00 Å, 3 Lu at 2.17–3.15 Å
O ×1 at 0.3781 0.5000 0.9503; neighbours 2 V at 2.00 Å, 3 Lu at 2.17–3.15 Å
O ×2 at 0.1224 0.1653 0.4523; neighbours 2 V at 2.00 Å, 3 Lu at 2.16–3.15 Å
O ×1 at 0.1214 0.5000 0.4540; neighbours 2 V at 2.00 Å, 3 Lu at 2.16–3.14 Å
O ×2 at 0.1860 0.9401 0.1801; neighbours 2 V at 1.96–2.07 Å, 2 Sc at 2.11–2.45 Å, 1 Lu at 2.65 Å
O ×2 at 0.1932 0.2707 0.1909; neighbours 2 V at 1.95–2.02 Å, 2 Lu at 2.21–2.67 Å, 1 Sc at 2.40 Å
O ×2 at 0.1917 0.6047 0.1900; neighbours 2 V at 1.95–2.03 Å, 2 Lu at 2.21–2.66 Å, 1 Sc at 2.41 Å
O ×2 at 0.3132 0.0596 0.6811; neighbours 2 V at 1.96–2.07 Å, 2 Sc at 2.12–2.43 Å, 1 Lu at 2.67 Å
O ×2 at 0.3141 0.3936 0.6806; neighbours 2 V at 1.97–2.08 Å, 1 Sc at 2.12 Å, 2 Lu at 2.45–2.67 Å
O ×2 at 0.3153 0.7281 0.6802; neighbours 2 V at 1.97–2.08 Å, 1 Sc at 2.12 Å, 2 Lu at 2.45–2.66 Å
O ×2 at 0.8105 0.1030 0.8113; neighbours 2 V at 1.96–2.04 Å, 2 Lu at 2.19–2.43 Å, 1 Sc at 2.61 Å
O ×2 at 0.8120 0.4358 0.8126; neighbours 2 V at 1.96–2.04 Å, 3 Lu at 2.21–2.61 Å
O ×2 at 0.8138 0.7696 0.8131; neighbours 2 V at 1.96–2.04 Å, 3 Lu at 2.21–2.59 Å
O ×2 at 0.6932 0.2279 0.3084; neighbours 2 V at 1.96–2.03 Å, 2 Lu at 2.19–2.40 Å, 1 Sc at 2.68 Å
O ×2 at 0.6914 0.5626 0.3093; neighbours 2 V at 1.96–2.03 Å, 2 Lu at 2.20–2.41 Å, 1 Sc at 2.66 Å
O ×2 at 0.6878 0.8979 0.3126; neighbours 2 V at 1.96–2.04 Å, 2 Lu at 2.20–2.44 Å, 1 Sc at 2.59 Å
Volume 158.7 Å³ per formula unit, formation energy -1132 kcal/mol

---

### Na3ZnYSiS2O12
Space group Cc (No. 9), 240 atoms in the conventional cell
Cell: a = 16.226 Å, b = 8.850 Å, c = 21.783 Å, β = 91.14 °
Na ×4 at 0.0160 0.6536 0.7419; neighbours 6 O at 2.33–2.59 Å
Na ×4 at 0.3371 0.7157 0.7854; neighbours 7 O at 2.28–3.02 Å
Na ×4 at 0.1741 0.1514 0.4071; neighbours 8 O at 2.32–2.97 Å
Na ×4 at 0.4658 0.1962 0.4133; neighbours 7 O at 2.37–2.65 Å
Na ×4 at 0.3503 0.5890 0.0706; neighbours 7 O at 2.35–2.68 Å
Na ×4 at 0.0121 0.6317 0.1011; neighbours 7 O at 2.26–3.04 Å
Na ×4 at 0.0069 0.0185 0.5115; neighbours 5 O at 2.32–2.44 Å
Na ×4 at 0.1800 0.4811 0.1738; neighbours 6 O at 2.29–2.88 Å
Na ×4 at 0.3329 0.0387 0.8489; neighbours 6 O at 2.29–2.72 Å
Y ×4 at 0.4926 0.5053 0.3410; neighbours 6 O at 2.08–2.36 Å
Y ×4 at 0.1696 0.4540 0.0090; neighbours 7 O at 2.16–2.51 Å
Y ×4 at 0.3402 0.0415 0.6888; neighbours 7 O at 2.13–2.52 Å
Zn ×4 at 0.0308 0.0407 0.6552; neighbours 4 O at 1.88–2.18 Å
Zn ×4 at 0.1475 0.5034 0.3271; neighbours 4 O at 1.86–2.20 Å
Zn ×4 at 0.3366 0.9167 0.9968; neighbours 4 O at 1.90–2.11 Å
Si ×4 at 0.0083 0.3264 0.7515; neighbours 4 O at 1.61–1.65 Å
Si ×4 at 0.3021 0.3619 0.4111; neighbours 4 O at 1.61–1.67 Å
Si ×4 at 0.4902 0.8023 0.0884; neighbours 4 O at 1.63–1.64 Å
S ×4 at 0.3460 0.3620 0.7371; neighbours 4 O at 1.45–1.50 Å
S ×4 at 0.1620 0.8867 0.7518; neighbours 4 O at 1.46–1.48 Å
S ×4 at 0.1484 0.8121 0.4245; neighbours 4 O at 1.44–1.50 Å
S ×4 at 0.0115 0.3451 0.4176; neighbours 4 O at 1.46–1.48 Å
S ×4 at 0.3353 0.2461 0.0791; neighbours 4 O at 1.46–1.48 Å
S ×4 at 0.1843 0.8189 0.0743; neighbours 4 O at 1.46–1.49 Å
O ×4 at 0.0057 0.2312 0.6883; neighbours 1 Si at 1.61 Å, 1 Zn at 1.88 Å, 1 Na at 2.26 Å
O ×4 at 0.3369 0.3237 0.6720; neighbours 1 S at 1.46 Å, 1 Na at 2.35 Å, 1 Y at 2.52 Å
O ×4 at 0.1302 0.0007 0.7093; neighbours 1 S at 1.46 Å, 1 Zn at 2.01 Å
O ×4 at 0.0030 0.7830 0.3108; neighbours 1 Si at 1.62 Å, 1 Y at 2.08 Å, 2 Na at 2.45–2.74 Å
O ×4 at 0.1175 0.1007 0.3104; neighbours 1 S at 1.48 Å, 1 Y at 2.31 Å, 1 Na at 2.32 Å
O ×4 at 0.4340 0.5975 0.2520; neighbours 1 S at 1.50 Å, 1 Y at 2.29 Å, 1 Na at 2.59 Å
O ×4 at 0.1268 0.6528 0.4062; neighbours 1 S at 1.50 Å, 1 Zn at 2.20 Å, 1 Y at 2.51 Å, 1 Na at 2.65 Å
O ×4 at 0.0414 0.3738 0.3552; neighbours 1 S at 1.47 Å, 1 Zn at 2.17 Å, 1 Na at 2.51 Å
O ×4 at 0.2251 0.3735 0.3623; neighbours 1 Si at 1.63 Å, 1 Zn at 1.86 Å, 2 Na at 2.35–2.62 Å
O ×4 at 0.1751 0.1988 0.9886; neighbours 1 S at 1.46 Å, 1 Y at 2.30 Å
O ×4 at 0.2804 0.5615 0.9756; neighbours 1 Si at 1.61 Å, 1 Y at 2.17 Å, 1 Na at 2.35 Å
O ×4 at 0.0767 0.6224 0.9640; neighbours 1 S at 1.47 Å, 1 Y at 2.32 Å, 1 Na at 2.85 Å
O ×4 at 0.3263 0.1259 0.0335; neighbours 1 S at 1.46 Å, 1 Zn at 2.02 Å
O ×4 at 0.2129 0.8599 0.0128; neighbours 1 S at 1.47 Å, 1 Zn at 2.11 Å, 1 Na at 2.38 Å
O ×4 at 0.4256 0.7996 0.0293; neighbours 1 Si at 1.64 Å, 1 Zn at 1.90 Å, 2 Na at 2.41–2.62 Å
O ×4 at 0.3357 0.8185 0.6414; neighbours 1 S at 1.47 Å, 1 Y at 2.23 Å, 1 Na at 3.04 Å
O ×4 at 0.4517 0.1001 0.6446; neighbours 1 Si at 1.63 Å, 1 Y at 2.13 Å, 2 Na at 2.39–2.47 Å
O ×4 at 0.2359 0.1049 0.6201; neighbours 1 S at 1.46 Å, 1 Y at 2.31 Å
O ×4 at 0.4123 0.6710 0.5691; neighbours 1 S at 1.47 Å, 3 Na at 2.41–2.51 Å
O ×4 at 0.0005 0.8761 0.6050; neighbours 1 Si at 1.63 Å, 1 Zn at 1.88 Å, 2 Na at 2.40–2.55 Å
O ×4 at 0.0970 0.1394 0.5792; neighbours 1 S at 1.47 Å, 1 Zn at 2.18 Å, 2 Na at 2.32–2.50 Å
O ×4 at 0.0717 0.9054 0.4224; neighbours 1 S at 1.49 Å, 1 Y at 2.34 Å, 3 Na at 2.44–2.76 Å
O ×4 at 0.4933 0.6817 0.4220; neighbours 1 S at 1.48 Å, 1 Y at 2.36 Å, 2 Na at 2.43–2.97 Å
O ×4 at 0.3848 0.4307 0.3819; neighbours 1 Si at 1.62 Å, 1 Y at 2.09 Å, 2 Na at 2.54–2.58 Å
O ×4 at 0.0920 0.5687 0.2552; neighbours 1 Si at 1.65 Å, 1 Zn at 1.88 Å, 2 Na at 2.34–2.43 Å
O ×4 at 0.1509 0.2659 0.2280; neighbours 1 S at 1.46 Å, 2 Na at 2.29–2.33 Å
O ×4 at 0.2916 0.5145 0.2527; neighbours 1 S at 1.45 Å, 2 Na at 2.28–2.49 Å
O ×4 at 0.2663 0.3554 0.0768; neighbours 1 S at 1.48 Å, 1 Y at 2.31 Å, 2 Na at 2.48–2.79 Å
O ×4 at 0.1902 0.6525 0.0832; neighbours 1 S at 1.49 Å, 1 Y at 2.41 Å, 3 Na at 2.50–2.93 Å
O ×4 at 0.0737 0.3947 0.0721; neighbours 1 Si at 1.63 Å, 1 Y at 2.16 Å, 2 Na at 2.41–2.88 Å
O ×4 at 0.2091 0.1217 0.8853; neighbours 1 S at 1.44 Å, 2 Na at 2.29–2.53 Å
O ×4 at 0.3190 0.8233 0.9162; neighbours 1 Si at 1.67 Å, 1 Zn at 1.96 Å, 4 Na at 2.37–3.02 Å
O ×4 at 0.4383 0.0638 0.9279; neighbours 1 S at 1.46 Å, 2 Na at 2.37–2.41 Å
O ×4 at 0.4260 0.9360 0.7555; neighbours 1 Si at 1.65 Å, 1 Y at 2.20 Å, 3 Na at 2.44–2.72 Å
O ×4 at 0.3287 0.2212 0.7713; neighbours 1 S at 1.48 Å, 1 Na at 2.34 Å, 1 Y at 2.41 Å
O ×4 at 0.2508 0.9182 0.7632; neighbours 1 S at 1.48 Å, 2 Na at 2.32–2.51 Å, 1 Y at 2.45 Å
Volume 260.6 Å³ per formula unit, formation energy -1088 kcal/mol

---

### RhNiP
Space group P-62m (No. 189), 9 atoms in the conventional cell
Cell: a = 5.933 Å, c = 3.467 Å
Ni ×3 at 0.7420 0.7420 0.5000; neighbours 4 P at 2.24–2.31 Å, 2 Ni at 2.65 Å, 6 Rh at 2.68–2.70 Å
P ×2 at 0.6667 0.3333 0.5000; neighbours 3 Ni at 2.24 Å, 6 Rh at 2.52 Å
P ×1 at 0.0000 0.0000 0.0000; neighbours 6 Ni at 2.31 Å, 3 Rh at 2.33 Å
Rh ×3 at 0.3924 0.3924 0.0000; neighbours 5 P at 2.33–2.52 Å, 6 Ni at 2.68–2.70 Å, 6 Rh at 3.17–3.47 Å
Volume 35.2 Å³ per formula unit, formation energy -44 kcal/mol

---

### Rb2AgInI6
Space group Fm-3m (No. 225), 40 atoms in the conventional cell
Cell: a = 11.655 Å
Rb ×8 at 0.2500 0.7500 0.7500; neighbours 12 I at 4.12 Å
In ×4 at 0.0000 0.5000 0.0000; neighbours 6 I at 2.88 Å
Ag ×4 at 0.0000 0.0000 0.0000; neighbours 6 I at 2.95 Å
I ×24 at 0.2473 0.5000 0.0000; neighbours 1 In at 2.88 Å, 1 Ag at 2.95 Å, 4 Rb at 4.12 Å
Volume 395.8 Å³ per formula unit, formation energy -220 kcal/mol

---

### Pb3Bi13Cl7O19
Space group Cm (No. 8), 84 atoms in the conventional cell
Cell: a = 29.480 Å, b = 3.881 Å, c = 15.369 Å, β = 117.75 °
Bi ×2 at 0.9199 0.5000 0.3214; neighbours 4 O at 2.16–2.22 Å
Bi ×2 at 0.5816 0.0000 0.6759; neighbours 4 O at 2.13–2.30 Å
Bi ×2 at 0.8090 0.5000 0.0541; neighbours 4 O at 2.25–2.28 Å, 4 Cl at 3.13 Å
Bi ×2 at 0.6894 0.0000 0.9478; neighbours 4 O at 2.18–2.31 Å, 4 Cl at 3.15–3.21 Å
Bi ×2 at 0.6291 0.5000 0.3249; neighbours 6 O at 2.22–2.67 Å, 2 Cl at 3.32 Å
Bi ×2 at 0.8733 0.0000 0.7023; neighbours 5 O at 2.16–2.66 Å, 2 Cl at 3.18 Å
Bi ×2 at 0.5941 0.0000 0.0708; neighbours 4 O at 2.03–2.52 Å, 2 Cl at 3.22 Å
Bi ×2 at 0.9015 0.5000 0.9295; neighbours 4 O at 2.20–2.37 Å, 4 Cl at 3.15–3.34 Å
Bi ×2 at 0.7136 0.5000 0.1689; neighbours 4 O at 2.13–2.43 Å, 4 Cl at 2.95–3.25 Å
Bi ×2 at 0.7829 0.0000 0.8317; neighbours 4 O at 2.19–2.34 Å, 4 Cl at 3.00–3.14 Å
Bi ×2 at 0.5095 0.0000 0.1995; neighbours 4 O at 2.15–2.24 Å
Bi ×2 at 0.9944 0.5000 0.8007; neighbours 4 O at 2.04–2.49 Å, 2 Cl at 3.26 Å
Bi ×2 at 0.6683 0.0000 0.5456; neighbours 4 O at 2.14–2.18 Å
Pb ×2 at 0.5432 0.5000 0.4326; neighbours 7 O at 2.41–2.66 Å
Pb ×2 at 0.9550 0.0000 0.5562; neighbours 8 O at 2.46–2.85 Å
Pb ×2 at 0.8302 0.5000 0.4467; neighbours 3 O at 2.19–2.38 Å, 2 Cl at 3.53 Å
Cl ×2 at 0.9015 0.0000 0.1066; neighbours 4 Bi at 3.13–3.34 Å
Cl ×2 at 0.5949 0.5000 0.8832; neighbours 4 Bi at 3.15–3.26 Å
Cl ×2 at 0.7186 0.0000 0.3180; neighbours 4 Bi at 2.95–3.32 Å, 2 Pb at 3.53 Å
Cl ×2 at 0.7838 0.5000 0.6840; neighbours 4 Bi at 3.00–3.18 Å
Cl ×2 at 0.9956 0.0000 0.9928; neighbours 4 Bi at 3.15–3.22 Å
Cl ×2 at 0.8109 0.0000 0.2166; neighbours 4 Bi at 3.14–3.25 Å
Cl ×2 at 0.6905 0.5000 0.7820; neighbours 4 Bi at 3.14–3.21 Å
O ×2 at 0.9537 0.0000 0.3915; neighbours 2 Bi at 2.22 Å, 2 Pb at 2.41–2.51 Å
O ×2 at 0.5474 0.5000 0.6076; neighbours 2 Bi at 2.21 Å, 2 Pb at 2.46–2.63 Å
O ×2 at 0.6343 0.5000 0.1297; neighbours 3 Bi at 2.13–2.23 Å
O ×2 at 0.8637 0.0000 0.8659; neighbours 4 Bi at 2.19–2.66 Å
O ×2 at 0.5440 0.5000 0.2631; neighbours 3 Bi at 2.20–2.23 Å, 1 Pb at 2.62 Å
O ×2 at 0.9539 0.0000 0.7409; neighbours 3 Bi at 2.16–2.24 Å, 1 Pb at 2.85 Å
O ×2 at 0.9040 0.5000 0.4453; neighbours 1 Bi at 2.16 Å, 3 Pb at 2.19–2.56 Å
O ×2 at 0.5982 0.0000 0.5552; neighbours 2 Bi at 2.13 Å, 2 Pb at 2.66 Å
O ×2 at 0.9959 0.5000 0.3253; neighbours 2 Bi at 2.15–2.21 Å, 2 Pb at 2.51 Å
O ×2 at 0.5037 0.0000 0.6769; neighbours 2 Bi at 2.04–2.30 Å, 2 Pb at 2.61 Å
O ×2 at 0.5840 0.0000 0.1930; neighbours 4 Bi at 2.03–2.67 Å
O ×2 at 0.9082 0.5000 0.7928; neighbours 4 Bi at 2.20–2.49 Å
O ×2 at 0.7262 0.5000 0.0234; neighbours 4 Bi at 2.26–2.43 Å
O ×2 at 0.7732 0.0000 0.9744; neighbours 4 Bi at 2.28–2.34 Å
O ×2 at 0.8182 0.5000 0.9167; neighbours 4 Bi at 2.25–2.37 Å
O ×2 at 0.6823 0.0000 0.0826; neighbours 4 Bi at 2.18–2.52 Å
O ×2 at 0.8568 0.0000 0.5475; neighbours 1 Bi at 2.20 Å, 3 Pb at 2.38–2.83 Å
O ×2 at 0.6745 0.5000 0.4873; neighbours 3 Bi at 2.18–2.22 Å
O ×2 at 0.6159 0.0000 0.3889; neighbours 3 Bi at 2.17–2.29 Å
Volume 778.1 Å³ per formula unit, formation energy -1171 kcal/mol

---

### TbPO4
Space group Pmc2_1 (No. 26), 24 atoms in the conventional cell
Cell: a = 7.854 Å, b = 4.578 Å, c = 7.656 Å
Tb ×4 at 0.2420 0.4636 0.7460; neighbours 8 O at 2.31–2.57 Å
P ×2 at 0.5000 0.8607 0.5952; neighbours 4 O at 1.51–1.55 Å
P ×2 at 0.0000 0.9912 0.5017; neighbours 4 O at 1.55 Å
O ×4 at 0.3409 0.2629 0.0041; neighbours 1 P at 1.54 Å, 2 Tb at 2.31–2.37 Å
O ×4 at 0.8454 0.7999 0.9989; neighbours 1 P at 1.55 Å, 2 Tb at 2.35–2.57 Å
O ×2 at 0.5000 0.1856 0.6314; neighbours 1 P at 1.51 Å, 2 Tb at 2.55 Å
O ×2 at 0.0000 0.7800 0.3425; neighbours 1 P at 1.56 Å, 2 Tb at 2.32 Å
O ×2 at 0.5000 0.7087 0.7766; neighbours 1 P at 1.55 Å, 2 Tb at 2.33 Å
O ×2 at 0.0000 0.2326 0.1544; neighbours 1 P at 1.55 Å, 2 Tb at 2.46 Å
Volume 68.8 Å³ per formula unit, formation energy -452 kcal/mol

---

### InH3F3
Space group P-1 (No. 2), 14 atoms in the conventional cell
Cell: a = 3.813 Å, b = 6.438 Å, c = 8.131 Å, α = 86.42 °, β = 78.27 °, γ = 72.99 °
In ×2 at 0.9120 0.1688 0.7502; neighbours 2 H at 1.91 Å, 3 F at 2.24–2.53 Å
H ×2 at 0.5752 0.8589 0.2494; neighbours 2 In at 1.91 Å
H ×2 at 0.9064 0.6608 0.6368; neighbours 1 F at 0.98 Å
H ×2 at 0.4316 0.6592 0.8619; neighbours 1 F at 0.98 Å
F ×2 at 0.7810 0.2478 0.0615; neighbours 1 H at 0.98 Å, 1 In at 2.53 Å
F ×2 at 0.9732 0.2443 0.4388; neighbours 1 H at 0.98 Å, 1 In at 2.52 Å
F ×2 at 0.7321 0.5324 0.7485; neighbours 1 In at 2.24 Å
Volume 93.4 Å³ per formula unit, formation energy -218 kcal/mol